Relaxed crystal structures (computed, from a machine-learned potential, ±1.2 kcal/mol per atom)

Na13Ca7S12Cl3O48
Space group P1 (No. 1), 83 atoms in the conventional cell
Cell: a = 9.494 Å, b = 9.498 Å, c = 13.600 Å, α = 89.95 °, β = 89.74 °, γ = 60.40 °
Na: neighbours 6 to 9 O at 2.27–3.04 Å, 0 to 2 Cl at 2.69–3.40 Å
Ca: neighbours 6 to 8 O at 2.27–3.06 Å, 0 to 2 Cl at 2.70–3.48 Å
S: neighbours 4 O at 1.46–1.50 Å
Cl: neighbours 1 to 3 Na at 2.69–3.40 Å, 3 to 5 Ca at 2.70–3.48 Å
O: neighbours 1 S at 1.46–1.50 Å, 0 to 2 Ca at 2.27–3.06 Å, 0 to 3 Na at 2.27–3.04 Å
Volume 1066.4 Å³ per formula unit, formation energy -4382 kcal/mol

---

Ca4Zn51
Space group R-3 (No. 148), 165 atoms in the conventional cell
Cell: a = 8.567 Å, c = 41.936 Å
Ca ×6 at 0.6667 0.3333 0.2081
Ca ×6 at 0.3333 0.6667 0.0421
Zn ×18 at 0.9891 0.6158 0.0939
Zn ×18 at 0.3209 0.2818 0.2591
Zn ×18 at 0.8410 0.0450 0.1985
Zn ×18 at 0.5064 0.3725 0.0340
Zn ×18 at 0.2924 0.9343 0.1768
Zn ×18 at 0.9596 0.2816 0.0100
Zn ×18 at 0.5262 0.7016 0.1184
Zn ×18 at 0.8676 0.3747 0.2832
Zn ×3 at 0.6667 0.3333 0.3333
Zn ×6 at 0.6667 0.3333 0.0847
Volume 888.6 Å³ per formula unit, formation energy -173 kcal/mol

---

ScClO
Space group Pmn2_1 (No. 31), 6 atoms in the conventional cell
Cell: a = 3.395 Å, b = 5.487 Å, c = 5.221 Å
Sc ×2 at 0.5000 0.3453 0.1935
Cl ×2 at 0.5000 0.9059 0.4245
O ×2 at 0.5000 0.5648 0.8819
Volume 48.6 Å³ per formula unit, formation energy -225 kcal/mol

---

Tm2TeS2
Space group Immm (No. 71), 10 atoms in the conventional cell
Cell: a = 4.129 Å, b = 5.263 Å, c = 13.224 Å
Tm ×4 at 0.5000 0.0000 0.8345
Te ×2 at 0.0000 0.0000 0.0000
S ×4 at 0.0000 0.0000 0.7029
Volume 143.7 Å³ per formula unit, formation energy -243 kcal/mol